# Relaxed crystal structure (computed, ±0.05 eV/atom)

### TbNiAl
Space group Amm2 (No. 38), 24 atoms in the conventional cell
Cell: a = 8.567 Å, b = 5.397 Å, c = 9.130 Å
Tb ×4 at 0.2907 0.0000 0.6590
Tb ×4 at 0.1821 0.0000 0.3288
Al ×2 at 0.5000 0.0000 0.1602
Al ×4 at 0.5000 0.7466 0.4117
Al ×2 at 0.0000 0.0000 0.8619
Ni ×4 at 0.0000 0.2545 0.5955
Ni ×4 at 0.2606 0.0000 0.9940
Volume 52.8 Å³ per formula unit, formation energy −0.519 eV/atom